## Reactions of SiS2 with sulfides of the alkali metals (computed, ±13 kJ/mol)

element  reaction               energy per formula unit of product (kJ/mol)
Li       Li2S + SiS2 ⟶ Li2SiS3  -45
Rb       Rb2S + SiS2 ⟶ Rb2SiS3  -193
Cs       Cs2S + SiS2 ⟶ Cs2SiS3  -205

## Reactions of Nd2S3 with sulfides of the alkali metals (±9 kJ/mol)

element: Li, Na, K, Rb, Cs
reaction: Li2S + Nd2S3 → 2 LiNdS2, Na2S + Nd2S3 → 2 NaNdS2, K2S + Nd2S3 → 2 KNdS2, Rb2S + Nd2S3 → 2 RbNdS2, Cs2S + Nd2S3 → 2 CsNdS2
energy per formula unit of product (kJ/mol): 11, -37, -61, -61, -57
change in volume (%): 6.9, 3.9, 1.1, 0.1, 4.8

## Reactions of GeS2 with sulfides of the 3d metals (±15 kJ/mol)

element  reaction                 reaction energy per formula unit formed (kJ/mol)
Mn       2 MnS + GeS2 -> Mn2GeS4  −29
Fe       2 FeS + GeS2 -> Fe2GeS4  −32
Zn       2 ZnS + GeS2 -> Zn2GeS4  2

## Reactions of Na2S with sulfides of the pnictogens (±2 kcal/mol)

| element | reaction | reaction energy per formula unit formed (kcal/mol) |
| --- | --- | --- |
| As | As2S3 + Na2S -> 2 NaAsS2 | -12 |
| Sb | Sb2S3 + Na2S -> 2 NaSbS2 | -12 |
| Bi | Bi2S3 + Na2S -> 2 NaBiS2 | -9 |

## Reactions of CaS with sulfides of group 13 (±0.16 eV)

{"element": "B", "reaction": "B2S3 + CaS = CaB2S4", "reaction energy per formula unit formed (eV)": "0.21"}
{"element": "Al", "reaction": "Al2S3 + CaS = CaAl2S4", "reaction energy per formula unit formed (eV)": "-0.29"}
{"element": "Ga", "reaction": "Ga2S3 + CaS = CaGa2S4", "reaction energy per formula unit formed (eV)": "-0.28"}
{"element": "In", "reaction": "In2S3 + CaS = CaIn2S4", "reaction energy per formula unit formed (eV)": "0.34"}

## Reactions of CdS with sulfides of the lanthanides (±15 kJ/mol)

element: Dy, Ho, Er, Tm, Lu
reaction: Dy2S3 + CdS -> CdDy2S4, Ho2S3 + CdS -> CdHo2S4, Er2S3 + CdS -> CdEr2S4, Tm2S3 + CdS -> CdTm2S4, Lu2S3 + CdS -> CdLu2S4
reaction energy per formula unit formed (kJ/mol): 10, 3, -5, -10, -21
change in volume (%): 12.6, 12.5, 12.4, -0.9, -1.5

## Reactions of B2S3 with sulfides of the lanthanides (±3 kcal/mol)

element,reaction,reaction energy per formula unit formed (kcal/mol),change in volume (%)
Ce,Ce2S3 + B2S3 → 2 CeBS3,-1,2.4
Pr,Pr2S3 + B2S3 → 2 PrBS3,0,2.1
Nd,Nd2S3 + B2S3 → 2 NdBS3,1,2.0
Sm,Sm2S3 + B2S3 → 2 SmBS3,2,2.0
Tb,Tb2S3 + B2S3 → 2 TbBS3,4,1.8

## Isostructural RS, R = Pr, Eu, Gd, Tb, Dy, Ho and Tm, Fm-3m (No. 225) (±0.7 kcal/mol per atom)

| compound | a (Å) | volume per formula unit (Å³) | R–S distance (Å) | energy of formation (kcal/mol) |
| --- | --- | --- | --- | --- |
| PrS | 5.695 | 46.2 | 2.85 | -109 |
| EuS | 5.926 | 52.0 | 2.96 | -114 |
| GdS | 5.541 | 42.5 | 2.77 | -106 |
| TbS | 5.498 | 41.5 | 2.75 | -106 |
| DyS | 5.476 | 41.0 | 2.74 | -106 |
| HoS | 5.441 | 40.3 | 2.72 | -105 |
| TmS | 5.423 | 39.9 | 2.71 | -104 |